SrCrO4 polymorphs (computed, ±7 meV/atom)

1) P2_1, 80.9 Å³ per formula unit, relative energy 494 meV/atom
   Sr: 8 O at 2.52–2.74 Å
   Cr: 4 O at 1.71–1.88 Å
   O: 0 to 1 O at 1.44 Å, 1 Cr at 1.71–1.88 Å, 1 to 3 Sr at 2.52–2.74 Å
2) P2_1/c, 89.2 Å³ per formula unit, relative energy 34 meV/atom
   Sr: 9 O at 2.50–2.89 Å
   Cr: 4 O at 1.62–1.67 Å
   O: 1 Cr at 1.62–1.67 Å, 1 to 3 Sr at 2.50–2.89 Å
3) P2_1/c, 84.8 Å³ per formula unit, relative energy 0 meV/atom
   Sr: 10 O at 2.56–3.27 Å
   Cr: 4 O at 1.64–1.66 Å
   O: 1 Cr at 1.64–1.66 Å, 2 to 3 Sr at 2.56–3.27 Å
4) P2_1/c, 97.5 Å³ per formula unit, relative energy 593 meV/atom
   Sr: 8 O at 2.46–3.14 Å
   Cr: 4 O at 1.63–1.89 Å
   O: 0 to 1 O at 1.48 Å, 1 Cr at 1.63–1.89 Å, 1 to 3 Sr at 2.46–3.14 Å


Sr5Cr3O12F polymorphs (±3 kcal/mol)

A) P6_3/m, 306.7 Å³ per formula unit, energy above the lowest 14.7 kcal/mol; a = 9.893 Å, c = 7.238 Å
   Sr (0.333, 0.667, 0.499): 9 O at 2.53–2.90 Å
   Sr (0.231, 0.236, 0.750): 6 O at 2.48–2.72 Å, 2 F at 2.93 Å
   Cr (0.402, 0.026, 0.750): 4 O at 1.69 Å
   O (0.304, 0.828, 0.750): 1 Cr at 1.69 Å, 3 Sr at 2.53–2.72 Å
   O (0.601, 0.124, 0.750): 1 Cr at 1.70 Å, 3 Sr at 2.51–2.57 Å
   O (0.346, 0.090, 0.564): 1 Cr at 1.70 Å, 3 Sr at 2.48–2.90 Å
   F (0.000, 0.000, 0.500): 6 Sr at 2.93 Å
B) P6_3/m, 315.5 Å³ per formula unit, energy above the lowest 0.0 kcal/mol; a = 9.910 Å, c = 7.419 Å
   Sr (0.760, 0.751, 0.250): 1 F at 2.43 Å, 6 O at 2.50–2.69 Å
   Sr (0.333, 0.667, 0.500): 9 O at 2.56–2.92 Å
   Cr (0.600, 0.970, 0.250): 4 O at 1.70 Å
   O (0.522, 0.691, 0.750): 1 Cr at 1.70 Å, 3 Sr at 2.56–2.69 Å
   O (0.598, 0.129, 0.750): 1 Cr at 1.70 Å, 3 Sr at 2.50–2.57 Å
   O (0.253, 0.344, 0.434): 1 Cr at 1.70 Å, 3 Sr at 2.51–2.92 Å
   F (0.000, 0.000, 0.250): 3 Sr at 2.43 Å